Crystal structure (calculated, machine-learned potential, ±0.7 kcal/mol per atom)

### CoF3
Space group I4/mcm (No. 140), 32 atoms in the conventional cell
Cell: a = 5.222 Å, c = 15.113 Å
Co ×8 at 0.5000 0.5000 0.8750; neighbours 6 F at 1.89 Å
F ×16 at 0.8083 0.6917 0.8749; neighbours 2 Co at 1.90 Å
F ×4 at 0.0000 0.0000 0.7500; neighbours 2 Co at 1.89 Å
F ×4 at 0.0000 0.0000 0.5000; neighbours 2 Co at 1.89 Å
Volume 51.5 Å³ per formula unit, formation energy -186 kcal/mol